Crystal structures (computed, ±0.07 eV/atom)

CaP2O8
Space group P2_1/c (No. 14), 44 atoms in the conventional cell
Cell: a = 7.435 Å, b = 12.643 Å, c = 8.562 Å, β = 124.70 °
Ca ×4 at 0.1546 0.1122 0.9796; neighbours 7 O at 2.27–2.69 Å
P ×4 at 0.6923 0.9968 0.3070; neighbours 4 O at 1.48–1.61 Å
P ×4 at 0.0396 0.1087 0.3216; neighbours 4 O at 1.47–1.59 Å
O ×4 at 0.7908 0.9751 0.5258; neighbours 2 P at 1.59 Å
O ×4 at 0.7516 0.9093 0.2297; neighbours 1 P at 1.48 Å, 1 Ca at 2.28 Å
O ×4 at 0.4625 0.0293 0.2148; neighbours 1 P at 1.48 Å, 1 Ca at 2.27 Å
O ×4 at 0.8290 0.1005 0.3265; neighbours 2 P at 1.59–1.61 Å
O ×4 at 0.9881 0.0669 0.1366; neighbours 1 P at 1.50 Å, 2 Ca at 2.36–2.46 Å
O ×4 at 0.1217 0.2822 0.8769; neighbours 1 P at 1.47 Å, 1 Ca at 2.28 Å
O ×4 at 0.7233 0.1408 0.7239; neighbours 1 Ca at 2.69 Å
O ×4 at 0.4201 0.2753 0.7954; neighbours 1 Ca at 2.67 Å
Volume 165.4 Å³ per formula unit, formation energy -1.850 eV/atom

UB4H16
Space group Cmcm (No. 63), 84 atoms in the conventional cell
Cell: a = 7.895 Å, b = 7.817 Å, c = 11.674 Å
U ×4 at 0.0000 0.8016 0.2500; neighbours 14 H at 2.27–2.41 Å, 6 B at 2.50–2.82 Å
B ×8 at 0.7825 0.0881 0.2500; neighbours 4 H at 1.22 Å, 2 U at 2.79–2.82 Å
B ×8 at 0.0000 0.7364 0.0405; neighbours 4 H at 1.19–1.24 Å, 1 U at 2.50 Å
H ×8 at 0.7936 0.2450 0.2500; neighbours 1 B at 1.23 Å, 1 U at 2.36 Å
H ×8 at 0.6344 0.0402 0.2500; neighbours 1 B at 1.23 Å, 1 U at 2.30 Å
H ×16 at 0.8485 0.0348 0.3374; neighbours 1 B at 1.22 Å, 1 U at 2.41 Å
H ×8 at 0.0000 0.6099 0.1036; neighbours 1 B at 1.23 Å, 1 U at 2.27 Å
H ×16 at 0.1244 0.8203 0.0731; neighbours 1 B at 1.24 Å, 1 U at 2.29 Å
H ×8 at 0.0000 0.2968 0.0588; neighbours 1 B at 1.19 Å
Volume 180.1 Å³ per formula unit, formation energy -0.167 eV/atom

WP5O15
Space group P2_1/m (No. 11), 42 atoms in the conventional cell
Cell: a = 5.202 Å, b = 13.757 Å, c = 8.323 Å, β = 103.25 °
P ×2 at 0.4486 0.7500 0.0424; neighbours 4 O at 1.45–1.68 Å
P ×4 at 0.6581 0.4175 0.1613; neighbours 4 O at 1.44–1.64 Å
P ×4 at 0.0071 0.8568 0.5155; neighbours 4 O at 1.50–1.56 Å
W ×2 at 0.5000 0.5000 0.5000; neighbours 6 O at 1.85–2.01 Å
O ×2 at 0.1608 0.7500 0.0144; neighbours 1 P at 1.46 Å
O ×4 at 0.4698 0.3382 0.0762; neighbours 2 P at 1.53–1.68 Å
O ×4 at 0.4994 0.0359 0.2858; neighbours 1 P at 1.60 Å, 1 W at 1.85 Å
O ×4 at 0.7188 0.8816 0.4804; neighbours 1 P at 1.50 Å, 1 W at 2.01 Å
O ×4 at 0.8326 0.4218 0.5700; neighbours 1 P at 1.51 Å, 1 W at 2.01 Å
O ×4 at 0.8779 0.3566 0.2966; neighbours 2 P at 1.54–1.64 Å
O ×2 at 0.6410 0.7500 0.1994; neighbours 1 P at 1.45 Å
O ×4 at 0.7823 0.4873 0.0750; neighbours 1 P at 1.44 Å
O ×2 at 0.9558 0.2500 0.5394; neighbours 2 P at 1.56 Å
Volume 289.9 Å³ per formula unit, formation energy -2.162 eV/atom

Crystal structure (±0.7 kcal/mol per atom)

MoW3Se4S4
Space group P3m1 (No. 156), 12 atoms in the conventional cell
Cell: a = 3.210 Å, c = 34.497 Å
Mo ×1 at 0.0000 0.0000 0.2814; neighbours 6 Se at 2.51 Å
W ×1 at 0.6667 0.3333 0.0976; neighbours 6 S at 2.41 Å
W ×1 at 0.6667 0.3333 0.4701; neighbours 6 Se at 2.51 Å
W ×1 at 0.0000 0.0000 0.6539; neighbours 6 S at 2.41 Å
Se ×1 at 0.6667 0.3333 0.3303; neighbours 3 Mo at 2.51 Å
Se ×1 at 0.0000 0.0000 0.4209; neighbours 3 W at 2.51 Å
Se ×1 at 0.0000 0.0000 0.5192; neighbours 3 W at 2.51 Å
Se ×1 at 0.6667 0.3333 0.2324; neighbours 3 Mo at 2.51 Å
S ×1 at 0.6667 0.3333 0.6987; neighbours 3 W at 2.41 Å
S ×1 at 0.0000 0.0000 0.0527; neighbours 3 W at 2.41 Å
S ×1 at 0.0000 0.0000 0.1426; neighbours 3 W at 2.42 Å
S ×1 at 0.6667 0.3333 0.6089; neighbours 3 W at 2.42 Å
Volume 307.8 Å³ per formula unit, formation energy -212 kcal/mol